## Crystal structures of Li3Mn2F9 (computed, from a machine-learned potential, ±9 kJ/mol)

1) Cc, 179.4 Å³ per formula unit, relative energy 0.0 kJ/mol; a = 5.242 Å, b = 8.984 Å, c = 15.247 Å, β = 92.1 °
   Li: 4 to 5 F at 1.82–2.02 Å
   Mn: 5 to 6 F at 1.79–2.33 Å
   F: 1 to 2 Mn at 1.79–2.33 Å, 1 to 2 Li at 1.82–2.02 Å
2) Cc, 179.3 Å³ per formula unit, relative energy 3.6 kJ/mol; a = 5.279 Å, b = 9.266 Å, c = 14.662 Å, β = 91.3 °
   Li: 4 to 5 F at 1.81–2.12 Å
   Mn: 5 to 6 F at 1.79–2.20 Å
   F: 1 to 2 Mn at 1.79–2.20 Å, 1 to 2 Li at 1.81–2.12 Å

* * *

## Crystal structures of Li3Mn2FeB3O9 (±3 kcal/mol)

A) Cm, 177.4 Å³ per formula unit, relative energy 0.1 kcal/mol; a = 16.219 Å, b = 6.218 Å, c = 8.126 Å, β = 120.0 °
   Li: 4 O at 1.92–1.98 Å
   Mn: 5 O at 2.06–2.15 Å
   Fe: 5 O at 2.01–2.14 Å
   B: 3 O at 1.37 Å
   O: 1 B at 1.37 Å, 1 to 2 Li at 1.92–1.98 Å, 0 to 2 Mn at 2.06–2.15 Å, 0 to 1 Fe at 2.01–2.14 Å
B) Pm, 177.3 Å³ per formula unit, relative energy 0.0 kcal/mol; a = 8.107 Å, b = 6.221 Å, c = 8.107 Å, β = 119.9 °
   Li: 4 O at 1.92–1.98 Å
   Mn: 5 O at 2.06–2.15 Å
   Fe: 5 O at 2.00–2.13 Å
   B: 3 O at 1.37 Å
   O: 1 B at 1.37 Å, 1 to 2 Li at 1.92–1.98 Å, 0 to 1 Fe at 2.00–2.13 Å, 0 to 2 Mn at 2.06–2.15 Å